## Crystal structures (calculated, machine-learned potential, ±0.05 eV per atom)

Ni9B2Si4
Space group I-42m (No. 121), 30 atoms in the conventional cell
Cell: a = 8.576 Å, c = 4.187 Å
Si ×8 at 0.8449 0.1551 0.7905; neighbours 9 Ni at 2.24–2.63 Å
Ni ×16 at 0.9208 0.7050 0.7476; neighbours 2 B at 2.15 Å, 4 Si at 2.32–2.63 Å, 8 Ni at 2.48–2.82 Å
Ni ×2 at 0.0000 0.0000 0.5000; neighbours 4 Si at 2.24 Å, 8 Ni at 2.82 Å
B ×4 at 0.5000 0.0000 0.0000; neighbours 8 Ni at 2.15 Å
Volume 154.0 Å³ per formula unit, formation energy -6.68 eV per formula unit

---

Sm3Ni13B2
Space group P6/mmm (No. 191), 18 atoms in the conventional cell
Cell: a = 4.968 Å, c = 10.884 Å
Sm ×1 at 0.0000 0.0000 0.0000; neighbours 6 B at 2.87 Å, 12 Ni at 2.88 Å, 2 Sm at 3.58 Å
Sm ×2 at 0.0000 0.0000 0.6712; neighbours 18 Ni at 2.87–3.27 Å, 2 Sm at 3.58–3.73 Å
Ni ×3 at 0.5000 0.5000 0.5000; neighbours 8 Ni at 2.44–2.48 Å, 4 Sm at 3.11 Å
Ni ×4 at 0.6667 0.3333 0.6814; neighbours 9 Ni at 2.44–2.87 Å, 3 Sm at 2.87 Å
Ni ×6 at 0.5000 0.5000 0.8669; neighbours 2 B at 2.04 Å, 7 Ni at 2.48–2.90 Å, 4 Sm at 2.88–3.27 Å
B ×2 at 0.6667 0.3333 0.0000; neighbours 6 Ni at 2.04 Å, 3 Sm at 2.87 Å
Volume 232.6 Å³ per formula unit, formation energy -7.07 eV per formula unit
Same arrangement of atoms: Y3Co13B2, Ho3Ni13B2, Dy3Ni13B2, Tb3Ni13B2

---

Sm3Ni7B2
Space group P6_3/mmc (No. 194), 24 atoms in the conventional cell
Cell: a = 5.112 Å, c = 14.340 Å
Sm ×2 at 0.6667 0.3333 0.2500; neighbours 12 Ni at 2.93 Å, 6 B at 2.95 Å, 2 Sm at 3.13 Å
Sm ×4 at 0.6667 0.3333 0.0319; neighbours 12 Ni at 2.99–3.07 Å, 4 Sm at 3.09–3.13 Å
Ni ×2 at 0.0000 0.0000 0.5000; neighbours 6 Ni at 2.61 Å, 6 Sm at 2.99 Å
Ni ×12 at 0.3306 0.1653 0.6505; neighbours 2 B at 2.04–2.06 Å, 6 Ni at 2.53–2.85 Å, 5 Sm at 2.93–3.07 Å
B ×2 at 0.6667 0.3333 0.7500; neighbours 6 Ni at 2.06 Å, 3 Sm at 2.95 Å
B ×2 at 0.0000 0.0000 0.7500; neighbours 6 Ni at 2.04 Å, 3 Sm at 2.95 Å
Volume 162.3 Å³ per formula unit, formation energy -5.41 eV per formula unit
Same arrangement of atoms: Y3Ni7B2, Tb3Ni7B2, Gd3Ni7B2, Ho3Ni7B2